Ge–S compounds (calculated, ±0.03 eV per atom of the compound)

compound  S per Ge  formation energy per Ge (eV)  formation energy per S (eV)
GeS       1.00      -0.61                         -0.61
GeS2      2.00      -1.32                         -0.66

GeS + S → GeS2: -0.71 ± 0.1 eV, or -0.71 per S

---

Ge–F compounds

compound,F per Ge,formation energy per Ge (eV),formation energy per F (eV)
GeF2,2.00,-6.49,-3.25
Ge3F8,2.67,-8.75,-3.28
GeF4,4.00,-12.81,-3.20

3 GeF2 + F2 → Ge3F8: -6.77 ± 0.2 eV, or -3.39 per F
Ge3F8 + 2 F2 → 3 GeF4: -12.19 ± 0.3 eV, or -3.05 per F